Crystal structures (computed, machine-learned potential, ±0.03 eV/atom)

CdTe
Space group Cmcm (No. 63), 8 atoms in the conventional cell
Cell: a = 5.897 Å, b = 6.626 Å, c = 5.637 Å
Cd ×4; neighbours 5 Te at 2.89–2.98 Å, 2 Cd at 3.42 Å
Te ×4; neighbours 5 Cd at 2.89–2.98 Å
Volume 55.1 Å³ per formula unit, formation energy -0.380 eV/atom

CdTe
Space group P4/mmm (No. 123), 2 atoms in the conventional cell
Cell: a = 3.029 Å, c = 6.197 Å
Cd ×1; neighbours 4 Cd at 3.03 Å, 2 Te at 3.10 Å
Te ×1; neighbours 4 Te at 3.03 Å, 2 Cd at 3.10 Å
Volume 56.9 Å³ per formula unit, formation energy 0.059 eV/atom
Same arrangement of atoms: InSb, SnSb, GaP

CdTe
Space group Fm-3m (No. 225), 8 atoms in the conventional cell
Cell: a = 6.005 Å
Cd ×4; neighbours 6 Te at 3.00 Å
Te ×4; neighbours 6 Cd at 3.00 Å
Volume 54.1 Å³ per formula unit, formation energy -0.396 eV/atom
Same arrangement of atoms: SnSb, SeS, PtN, RbCl

Cd3Te
Space group P1 (No. 1), 4 atoms in the conventional cell
Cell: a = 4.059 Å, b = 4.061 Å, c = 7.057 Å, α = 106.69 °, β = 106.56 °, γ = 90.02 °
Cd ×1; neighbours 6 Cd at 2.91–3.57 Å, 1 Te at 3.11 Å
Cd ×1; neighbours 1 Te at 2.83 Å, 5 Cd at 2.90–2.94 Å
Cd ×1; neighbours 3 Cd at 2.90–3.57 Å, 4 Te at 2.97 Å
Te ×1; neighbours 6 Cd at 2.83–3.11 Å
Volume 106.4 Å³ per formula unit, formation energy -0.069 eV/atom

Crystal structures (±1.5 kcal/mol per atom)

### CdTl2Te4
Space group I-4 (No. 82), 14 atoms in the conventional cell
Cell: a = 6.220 Å, c = 12.536 Å
Tl ×2 at 0.5000 0.5000 0.5000
Tl ×2 at 0.0000 0.5000 0.2500
Cd ×2 at 0.0000 0.5000 0.7500
Te ×8 at 0.7822 0.7854 0.3892
Volume 242.5 Å³ per formula unit, formation energy -36 kcal/mol
Same arrangement of atoms: AgIn2Se4

### ZnCdTe
Space group P1 (No. 1), 6 atoms in the conventional cell
Cell: a = 4.296 Å, b = 5.891 Å, c = 6.861 Å, α = 114.10 °, β = 106.27 °, γ = 93.34 °
Zn ×1 at 0.8171 0.0590 0.9372
Zn ×1 at 0.2594 0.5256 0.3386
Cd ×1 at 0.5297 0.4831 0.0375
Cd ×1 at 0.7046 0.2412 0.6266
Te ×1 at 0.0225 0.9954 0.3117
Te ×1 at 0.1902 0.7191 0.7484
Volume 74.6 Å³ per formula unit, formation energy -11 kcal/mol

### ZnCdTe2
Space group R3m (No. 160), 12 atoms in the conventional cell
Cell: a = 4.431 Å, c = 21.817 Å
Zn ×3 at 0.6667 0.3333 0.8341
Cd ×3 at 0.0000 0.0000 0.9985
Te ×3 at 0.0000 0.0000 0.8706
Te ×3 at 0.6667 0.3333 0.7134
Volume 123.7 Å³ per formula unit, formation energy -51 kcal/mol
Same arrangement of atoms: AlGaSb2, InGaSb2, CdFeS2, Ga2AsP

### Th6Cd7
Space group Pbam (No. 55), 26 atoms in the conventional cell
Cell: a = 9.793 Å, b = 11.601 Å, c = 5.958 Å
Th ×4 at 0.1583 0.4549 0.5000
Th ×4 at 0.3336 0.4145 0.0000
Th ×4 at 0.9495 0.3718 0.0000
Cd ×2 at 0.5000 0.5000 0.5000
Cd ×4 at 0.4014 0.2506 0.5000
Cd ×8 at 0.6529 0.3199 0.2447
Volume 338.4 Å³ per formula unit, formation energy -58 kcal/mol

### ThCd3
Space group P6_3/mmc (No. 194), 8 atoms in the conventional cell
Cell: a = 6.744 Å, c = 4.904 Å
Th ×2 at 0.3333 0.6667 0.2500
Cd ×6 at 0.1546 0.3092 0.7500
Volume 96.7 Å³ per formula unit, formation energy -19 kcal/mol
Same arrangement of atoms: NdAl3, ThAl3

### Th3Cd
Space group I4/mmm (No. 139), 8 atoms in the conventional cell
Cell: a = 4.872 Å, c = 9.992 Å
Th ×4 at 0.0000 0.5000 0.2500
Th ×2 at 0.0000 0.0000 0.5000
Cd ×2 at 0.5000 0.5000 0.5000
Volume 118.6 Å³ per formula unit, formation energy -3 kcal/mol
Same arrangement of atoms: Nd3Hf, Sm3Hf, La3Sc, Nd3Cd